Crystal structures (computed, from a machine-learned potential, ±0.05 eV/atom)

### SbO2
Space group Pnna (No. 52), 24 atoms in the conventional cell
Cell: a = 5.495 Å, b = 10.373 Å, c = 5.842 Å
Sb ×4 at 0.9064 0.7500 0.7500; neighbours 4 O at 2.02–2.32 Å
Sb ×4 at 0.7500 0.5000 0.3440; neighbours 6 O at 1.93–2.10 Å
O ×8 at 0.1481 0.8759 0.6178; neighbours 2 Sb at 1.93–2.02 Å
O ×8 at 0.0208 0.8858 0.0468; neighbours 3 Sb at 2.01–2.32 Å
Volume 41.6 Å³ per formula unit, formation energy -1.423 eV/atom

### LiCoSiO4
Space group Pnma (No. 62), 28 atoms in the conventional cell
Cell: a = 8.941 Å, b = 6.221 Å, c = 4.783 Å
Li ×4 at 0.8348 0.7500 0.5261; neighbours 4 O at 1.98–2.04 Å
Co ×4 at 0.5000 0.0000 0.5000; neighbours 6 O at 1.85–2.16 Å
Si ×4 at 0.6779 0.7500 0.0293; neighbours 4 O at 1.62–1.65 Å
O ×8 at 0.6144 0.9647 0.1810; neighbours 1 Si at 1.62 Å, 1 Co at 1.85 Å, 1 Li at 1.98 Å
O ×4 at 0.6279 0.7500 0.7006; neighbours 1 Si at 1.63 Å, 1 Li at 2.03 Å, 2 Co at 2.16 Å
O ×4 at 0.8583 0.7500 0.1025; neighbours 1 Si at 1.65 Å, 1 Li at 2.04 Å, 2 Co at 2.07 Å
Volume 66.5 Å³ per formula unit, formation energy -2.248 eV/atom

### NbPd3
Space group I4/mmm (No. 139), 8 atoms in the conventional cell
Cell: a = 3.874 Å, c = 7.953 Å
Nb ×2 at 0.5000 0.5000 0.5000; neighbours 12 Pd at 2.74–2.78 Å, 4 Nb at 3.87 Å
Pd ×2 at 0.5000 0.5000 0.0000; neighbours 4 Nb at 2.74 Å, 8 Pd at 2.78 Å
Pd ×4 at 0.5000 0.0000 0.7500; neighbours 8 Pd at 2.74–2.78 Å, 4 Nb at 2.78 Å
Volume 59.7 Å³ per formula unit, formation energy -0.482 eV/atom

### Be8Ru
Space group P-6m2 (No. 187), 18 atoms in the conventional cell
Cell: a = 4.164 Å, c = 10.897 Å
Be ×2 at 0.6667 0.3333 0.1555; neighbours 6 Be at 2.10–2.12 Å, 3 Ru at 2.44 Å
Be ×6 at 0.8329 0.1671 0.3161; neighbours 9 Be at 2.08–2.37 Å, 2 Ru at 2.48 Å
Be ×2 at 0.3333 0.6667 0.4020; neighbours 7 Be at 2.14–2.28 Å, 1 Ru at 2.28 Å
Be ×3 at 0.4956 0.5044 0.0000; neighbours 6 Be at 2.03–2.14 Å, 2 Ru at 2.40 Å
Be ×1 at 0.6667 0.3333 0.5000; neighbours 6 Be at 2.34 Å
Be ×2 at 0.0000 0.0000 0.1288; neighbours 3 Be at 2.37 Å, 3 Ru at 2.50 Å
Ru ×2 at 0.3333 0.6667 0.1924; neighbours 16 Be at 2.28–2.50 Å
Volume 81.8 Å³ per formula unit, formation energy -0.104 eV/atom